Crystal structures (calculated, from a machine-learned potential, ±1.2 kcal/mol per atom)

### NdB9O18
Space group P2_1/c (No. 14), 112 atoms in the conventional cell
Cell: a = 7.792 Å, b = 16.419 Å, c = 12.516 Å, β = 128.17 °
Nd ×4 at 0.5588 0.7087 0.8678; neighbours 10 O at 2.34–3.34 Å
B ×4 at 0.0459 0.6084 0.9654; neighbours 4 O at 1.37–1.63 Å
B ×4 at 0.3424 0.9107 0.7115; neighbours 3 O at 1.33–1.46 Å
B ×4 at 0.2806 0.0379 0.5972; neighbours 4 O at 1.42–1.59 Å
B ×4 at 0.1625 0.7080 0.8695; neighbours 4 O at 1.40–1.51 Å
B ×4 at 0.9794 0.7686 0.1280; neighbours 3 O at 1.36–1.37 Å
B ×4 at 0.4493 0.7410 0.5981; neighbours 3 O at 1.36 Å
B ×4 at 0.0835 0.8229 0.9862; neighbours 4 O at 1.41–1.53 Å
B ×4 at 0.9014 0.9358 0.8320; neighbours 3 O at 1.35–1.38 Å
B ×4 at 0.8195 0.8019 0.7289; neighbours 4 O at 1.42–1.49 Å
O ×4 at 0.0678 0.5094 0.9787; neighbours 1 O at 1.48 Å, 2 B at 1.59–1.63 Å
O ×4 at 0.4681 0.8624 0.8355; neighbours 1 O at 1.34 Å, 1 B at 1.46 Å, 1 Nd at 2.58 Å
O ×4 at 0.0903 0.6330 0.8805; neighbours 2 B at 1.37–1.40 Å
O ×4 at 0.3110 0.6943 0.6041; neighbours 2 B at 1.36–1.47 Å, 1 Nd at 2.61 Å
O ×4 at 0.1623 0.7085 0.7517; neighbours 2 B at 1.36–1.47 Å, 1 Nd at 2.47 Å
O ×4 at 0.8187 0.7248 0.1165; neighbours 2 B at 1.37–1.47 Å, 1 Nd at 2.46 Å
O ×4 at 0.3935 0.7256 0.9814; neighbours 2 B at 1.36–1.47 Å, 1 Nd at 2.45 Å
O ×4 at 0.9333 0.7846 0.0063; neighbours 2 B at 1.36–1.48 Å, 1 Nd at 2.61 Å
O ×4 at 0.1939 0.6363 0.1060; neighbours 2 B at 1.34–1.46 Å
O ×4 at 0.3874 0.9895 0.7167; neighbours 2 B at 1.33–1.42 Å
O ×4 at 0.0341 0.7804 0.8607; neighbours 3 B at 1.49–1.53 Å
O ×4 at 0.8168 0.6134 0.9082; neighbours 2 B at 1.43–1.46 Å, 1 Nd at 2.34 Å
O ×4 at 0.5765 0.5578 0.9345; neighbours 1 B at 1.43 Å, 1 Nd at 2.59 Å
O ×4 at 0.0464 0.9074 0.9603; neighbours 2 B at 1.35–1.41 Å
O ×4 at 0.7794 0.8868 0.7206; neighbours 2 B at 1.36–1.42 Å
O ×4 at 0.6477 0.7548 0.7204; neighbours 2 B at 1.36–1.49 Å, 1 Nd at 2.46 Å
O ×4 at 0.8725 0.0185 0.8085; neighbours 1 B at 1.38 Å
O ×4 at 0.5931 0.9041 0.9522; neighbours 1 O at 1.34 Å, 1 Nd at 3.34 Å
Volume 314.7 Å³ per formula unit, formation energy -1514 kcal/mol

---

### V3O5F
Space group P-1 (No. 2), 18 atoms in the conventional cell
Cell: a = 4.561 Å, b = 4.566 Å, c = 8.794 Å, α = 90.00 °, β = 89.60 °, γ = 85.96 °
V ×2 at 0.9969 1.0000 0.1421; neighbours 5 O at 1.81–2.10 Å, 1 F at 2.13 Å, 1 V at 2.50 Å
V ×1 at 0.0000 0.0000 0.5000; neighbours 4 O at 1.91–2.01 Å, 2 F at 1.99 Å
V ×1 at 0.5000 0.5000 0.0000; neighbours 6 O at 1.97–2.02 Å
V ×2 at 0.5475 0.5465 0.3347; neighbours 5 O at 1.70–1.95 Å, 1 F at 2.33 Å
O ×2 at 0.7939 0.7947 0.0007; neighbours 3 V at 1.85–1.97 Å
O ×2 at 0.8039 0.8001 0.3293; neighbours 3 V at 1.70–2.10 Å
O ×2 at 0.2962 0.7038 0.1718; neighbours 3 V at 1.87–1.97 Å
O ×2 at 0.2889 0.7106 0.8255; neighbours 3 V at 1.81–2.02 Å
O ×2 at 0.3063 0.6935 0.5000; neighbours 3 V at 1.91 Å
F ×2 at 0.7999 0.8050 0.6699; neighbours 3 V at 1.99–2.33 Å
Volume 91.3 Å³ per formula unit, formation energy -543 kcal/mol

---

### LiCe2Ga
Space group Fm-3m (No. 225), 16 atoms in the conventional cell
Cell: a = 7.408 Å
Li ×4 at 0.0000 0.0000 0.5000; neighbours 8 Ce at 3.21 Å
Ce ×8 at 0.7500 0.2500 0.7500; neighbours 4 Li at 3.21 Å, 4 Ga at 3.21 Å, 6 Ce at 3.70 Å
Ga ×4 at 0.0000 0.0000 0.0000; neighbours 8 Ce at 3.21 Å
Volume 101.6 Å³ per formula unit, formation energy -27 kcal/mol

* * *

Crystal structures (±5 kJ/mol per atom)

Li24Mn5Cr7O36
Space group P1 (No. 1), 72 atoms in the conventional cell
Cell: a = 4.908 Å, b = 9.533 Å, c = 13.021 Å, α = 97.01 °, β = 100.36 °, γ = 94.68 °
Li: neighbours 6 O at 1.99–2.23 Å
Mn: neighbours 6 O at 1.87–1.93 Å
Cr: neighbours 6 O at 1.82–1.98 Å
O: neighbours 0 to 2 Mn at 1.87–1.93 Å, 0 to 2 Cr at 1.82–1.98 Å, 4 Li at 1.99–2.23 Å
Volume 591.4 Å³ per formula unit, formation energy −15447 kJ/mol

SbS8Cl3
Space group P-1 (No. 2), 24 atoms in the conventional cell
Cell: a = 7.966 Å, b = 8.506 Å, c = 10.556 Å, α = 93.84 °, β = 107.39 °, γ = 111.96 °
Sb ×2 at 0.8092 0.0765 0.8448
S ×2 at 0.8383 0.5078 0.8182
S ×2 at 0.7067 0.4351 0.6109
S ×2 at 0.7088 0.1986 0.5570
S ×2 at 0.9368 0.2365 0.4904
S ×2 at 0.8775 0.3240 0.1404
S ×2 at 0.7121 0.4636 0.0910
S ×2 at 0.6503 0.5188 0.2597
S ×2 at 0.8409 0.7709 0.3523
Cl ×2 at 0.4858 0.0433 0.7878
Cl ×2 at 0.7671 0.8887 0.0032
Cl ×2 at 0.7537 0.8479 0.6744
Volume 310.0 Å³ per formula unit, formation energy −391 kJ/mol

Ca4Fe5Si6O28
Space group P1 (No. 1), 43 atoms in the conventional cell
Cell: a = 5.894 Å, b = 8.905 Å, c = 10.167 Å, α = 94.65 °, β = 106.77 °, γ = 91.23 °
Ca ×1 at 0.8555 0.2593 0.6794
Ca ×1 at 0.1454 0.7402 0.3207
Ca ×1 at 0.6711 0.2140 0.3128
Ca ×1 at 0.3290 0.7862 0.6876
Fe ×1 at 0.7449 0.2500 0.9898
Fe ×1 at 0.7478 0.7399 0.0065
Fe ×1 at 0.2544 0.7504 0.0100
Fe ×1 at 0.2518 0.2605 0.9935
Fe ×1 at 0.5052 0.5006 0.5029
Si ×1 at 0.1024 0.0524 0.1827
Si ×1 at 0.8976 0.9480 0.8175
Si ×1 at 0.4188 0.4609 0.8036
Si ×1 at 0.5801 0.5392 0.1958
Si ×1 at 0.2601 0.1500 0.4887
Si ×1 at 0.7411 0.8501 0.5117
O ×1 at 0.5543 0.3813 0.0951
O ×1 at 0.4454 0.6192 0.9038
O ×1 at 0.0465 0.3624 0.0478
O ×1 at 0.9530 0.6380 0.9521
O ×1 at 0.4912 0.2539 0.4963
O ×1 at 0.9828 0.7849 0.5001
O ×1 at 0.5114 0.7452 0.5053
O ×1 at 0.0179 0.2148 0.4998
O ×1 at 0.3333 0.0483 0.6244
O ×1 at 0.6663 0.9511 0.3756
O ×1 at 0.4835 0.1437 0.9349
O ×1 at 0.5161 0.8565 0.0649
O ×1 at 0.3117 0.1414 0.1447
O ×1 at 0.1356 0.8557 0.8468
O ×1 at 0.6881 0.8591 0.8552
O ×1 at 0.8643 0.1447 0.1533
O ×1 at 0.9466 0.1212 0.8871
O ×1 at 0.0531 0.8791 0.1130
O ×1 at 0.6583 0.3657 0.8366
O ×1 at 0.7930 0.6426 0.1727
O ×1 at 0.3406 0.6344 0.1626
O ×1 at 0.2064 0.3578 0.8274
O ×1 at 0.2182 0.4902 0.3841
O ×1 at 0.7819 0.5076 0.6153
O ×1 at 0.6341 0.4797 0.3480
O ×1 at 0.3599 0.5193 0.6503
O ×1 at 0.2052 0.0283 0.3486
O ×1 at 0.7962 0.9721 0.6515
Volume 508.7 Å³ per formula unit, formation energy −9472 kJ/mol

LiAlH2Si2O7
Space group P1 (No. 1), 26 atoms in the conventional cell
Cell: a = 6.833 Å, b = 6.904 Å, c = 7.486 Å, α = 70.52 °, β = 63.27 °, γ = 68.48 °
Li ×1 at 0.6133 0.1745 0.3790
Li ×1 at 0.5418 0.5730 0.3573
Al ×1 at 0.3275 0.9526 0.2454
Al ×1 at 0.0361 0.4537 0.9778
Si ×1 at 0.3427 0.5230 0.1256
Si ×1 at 0.8738 0.8186 0.1166
Si ×1 at 0.5276 0.2893 0.7761
Si ×1 at 0.9225 0.9470 0.6771
H ×1 at 0.0960 0.4053 0.7656
H ×1 at 0.2133 0.2918 0.4184
H ×1 at 0.9589 0.9930 0.0921
H ×1 at 0.7060 0.7695 0.6797
O ×1 at 0.3076 0.7170 0.2202
O ×1 at 0.7704 0.8875 0.5939
O ×1 at 0.1686 0.1702 0.0983
O ×1 at 0.1583 0.9652 0.5023
O ×1 at 0.6084 0.8585 0.2517
O ×1 at 0.0325 0.5817 0.1817
O ×1 at 0.7490 0.4250 0.1417
O ×1 at 0.7829 0.1626 0.7695
O ×1 at 0.3479 0.2922 0.2953
O ×1 at 0.6357 0.4698 0.0001
O ×1 at 0.3617 0.4842 0.9002
O ×1 at 0.5294 0.3460 0.5576
O ×1 at 0.4008 0.0908 0.9508
O ×1 at 0.9351 0.7711 0.8879
Volume 143.7 Å³ per formula unit, formation energy −2687 kJ/mol

Na2O9
Space group P1 (No. 1), 44 atoms in the conventional cell
Cell: a = 6.767 Å, b = 10.131 Å, c = 11.464 Å, α = 88.33 °, β = 89.86 °, γ = 85.62 °
Na ×1 at 0.2165 0.4901 0.0076
Na ×1 at 0.1996 0.0161 0.4966
Na ×1 at 0.7239 0.5231 0.9856
Na ×1 at 0.7044 0.9964 0.5025
Na ×1 at 0.4042 0.6904 0.6887
Na ×1 at 0.9453 0.8057 0.2187
Na ×1 at 0.5369 0.3083 0.3127
Na ×1 at 0.9414 0.2223 0.7754
O ×1 at 0.5631 0.5425 0.8115
O ×1 at 0.9512 0.9611 0.3575
O ×1 at 0.4123 0.4452 0.1687
O ×1 at 0.9492 0.0649 0.6372
O ×1 at 0.0611 0.8513 0.3959
O ×1 at 0.4085 0.5971 0.8724
O ×1 at 0.8269 0.1689 0.5988
O ×1 at 0.5972 0.4023 0.1366
O ×1 at 0.3570 0.9014 0.8952
O ×1 at 0.1317 0.5443 0.3782
O ×1 at 0.5813 0.0868 0.1150
O ×1 at 0.1268 0.3820 0.6214
O ×1 at 0.9813 0.6333 0.0982
O ×1 at 0.4483 0.8928 0.6081
O ×1 at 0.9743 0.3933 0.8934
O ×1 at 0.4547 0.1110 0.3876
O ×1 at 0.7205 0.4582 0.4602
O ×1 at 0.9391 0.0130 0.9445
O ×1 at 0.6954 0.4796 0.5622
O ×1 at 0.0005 0.0050 0.0431
O ×1 at 0.5064 0.8084 0.2574
O ×1 at 0.9070 0.7589 0.7711
O ×1 at 0.4327 0.1639 0.7563
O ×1 at 0.0382 0.2461 0.2147
O ×1 at 0.0049 0.7226 0.6885
O ×1 at 0.3840 0.8057 0.1817
O ×1 at 0.9432 0.2644 0.3025
O ×1 at 0.5512 0.1964 0.8261
O ×1 at 0.5351 0.8907 0.9043
O ×1 at 0.2871 0.5804 0.4113
O ×1 at 0.4097 0.1151 0.0907
O ×1 at 0.2744 0.4354 0.6440
O ×1 at 0.5644 0.8026 0.5494
O ×1 at 0.8250 0.7133 0.0597
O ×1 at 0.3565 0.2057 0.4508
O ×1 at 0.1274 0.3038 0.9182
Volume 195.8 Å³ per formula unit, formation energy −465 kJ/mol

LaTiS3
Space group Pnma (No. 62), 20 atoms in the conventional cell
Cell: a = 7.907 Å, b = 3.787 Å, c = 13.245 Å
La ×4 at 0.4182 0.2500 0.6698
Ti ×4 at 0.1488 0.2500 0.4488
S ×4 at 0.0275 0.2500 0.6135
S ×4 at 0.1635 0.2500 0.0071
S ×4 at 0.2996 0.2500 0.2873
Volume 99.2 Å³ per formula unit, formation energy −976 kJ/mol